Relaxed crystal structure (computed, machine-learned potential, ±3 kJ/mol per atom)

### CuCrTiS4
Space group P1 (No. 1), 28 atoms in the conventional cell
Cell: a = 5.980 Å, b = 7.017 Å, c = 11.586 Å, α = 90.64 °, β = 99.63 °, γ = 90.46 °
Ti ×1 at 0.1995 0.7945 0.2591; neighbours 6 S at 2.28–2.68 Å
Ti ×1 at 0.6066 0.0681 0.9917; neighbours 6 S at 2.39–2.54 Å
Ti ×1 at 0.1027 0.8075 0.9790; neighbours 6 S at 2.35–2.54 Å
Ti ×1 at 0.5162 0.5743 0.7261; neighbours 6 S at 2.24–2.73 Å
Cr ×1 at 0.0247 0.3067 0.7458; neighbours 6 S at 2.32–2.48 Å
Cr ×1 at 0.6978 0.5514 0.2408; neighbours 6 S at 2.33–2.54 Å
Cr ×1 at 0.6947 0.0503 0.2517; neighbours 6 S at 2.32–2.50 Å
Cr ×1 at 0.5308 0.0515 0.7325; neighbours 6 S at 2.28–2.53 Å
Cu ×1 at 0.9627 0.8099 0.5677; neighbours 4 S at 2.24–2.35 Å
Cu ×1 at 0.2548 0.2919 0.4356; neighbours 4 S at 2.24–2.30 Å
Cu ×1 at 0.5631 0.4806 0.9865; neighbours 5 S at 2.28–2.83 Å
Cu ×1 at 0.1453 0.3373 0.2148; neighbours 5 S at 2.30–2.52 Å
S ×1 at 0.7304 0.2942 0.8623; neighbours 1 Cu at 2.29 Å, 2 Ti at 2.39–2.73 Å, 2 Cr at 2.39–2.43 Å
S ×1 at 0.9611 0.5774 0.1039; neighbours 2 Cu at 2.30–2.62 Å, 2 Ti at 2.42–2.58 Å, 1 Cr at 2.42 Å
S ×1 at 0.7265 0.8176 0.8650; neighbours 3 Ti at 2.41–2.51 Å, 1 Cr at 2.43 Å
S ×1 at 0.9752 0.0530 0.1157; neighbours 1 Cu at 2.42 Å, 3 Ti at 2.42–2.68 Å, 1 Cr at 2.49 Å
S ×1 at 0.8790 0.3076 0.3549; neighbours 2 Cu at 2.29–2.47 Å, 2 Cr at 2.32 Å
S ×1 at 0.3456 0.8068 0.6135; neighbours 1 Ti at 2.24 Å, 1 Cu at 2.26 Å, 1 Cr at 2.34 Å
S ×1 at 0.8915 0.7996 0.3619; neighbours 1 Cu at 2.35 Å, 1 Ti at 2.36 Å, 2 Cr at 2.39 Å
S ×1 at 0.3140 0.2995 0.6320; neighbours 1 Cu at 2.24 Å, 2 Cr at 2.34–2.37 Å, 1 Ti at 2.42 Å
S ×1 at 0.8152 0.0798 0.6254; neighbours 1 Cu at 2.24 Å, 2 Cr at 2.28–2.32 Å
S ×1 at 0.4097 0.0318 0.3656; neighbours 1 Cu at 2.26 Å, 1 Ti at 2.30 Å, 1 Cr at 2.33 Å
S ×1 at 0.8191 0.5402 0.6319; neighbours 1 Cu at 2.26 Å, 1 Ti at 2.28 Å, 1 Cr at 2.34 Å
S ×1 at 0.4026 0.5525 0.3551; neighbours 1 Ti at 2.28 Å, 2 Cu at 2.30–2.52 Å, 1 Cr at 2.38 Å
S ×1 at 0.4797 0.8074 0.1170; neighbours 2 Cr at 2.50–2.54 Å, 3 Ti at 2.54 Å, 1 Cu at 2.83 Å
S ×1 at 0.2394 0.0582 0.8675; neighbours 2 Ti at 2.41 Å, 2 Cr at 2.48–2.53 Å
S ×1 at 0.4822 0.2872 0.1308; neighbours 2 Cu at 2.28–2.41 Å, 2 Cr at 2.41–2.47 Å, 1 Ti at 2.42 Å
S ×1 at 0.2297 0.5630 0.8661; neighbours 1 Cu at 2.31 Å, 2 Ti at 2.35–2.55 Å, 1 Cr at 2.45 Å
Volume 119.8 Å³ per formula unit, formation energy -628 kJ/mol


Relaxed crystal structures (±0.03 eV/atom)

CuCrTiS4
Space group P2_1/c (No. 14), 28 atoms in the conventional cell
Cell: a = 3.465 Å, b = 12.453 Å, c = 11.169 Å, β = 98.47 °
Ti ×4 at 0.3624 0.3041 0.8676
Cr ×4 at 0.1962 0.9335 0.8850
Cu ×4 at 0.4712 0.6173 0.8772
S ×4 at 0.9670 0.3791 0.9890
S ×4 at 0.2548 0.1142 0.9696
S ×4 at 0.1845 0.7620 0.7793
S ×4 at 0.6289 0.9748 0.7449
Volume 119.2 Å³ per formula unit, formation energy -0.948 eV/atom

---

CuCrTiS4
Space group P2/m (No. 10), 7 atoms in the conventional cell
Cell: a = 5.808 Å, b = 3.428 Å, c = 5.879 Å, β = 91.35 °
Ti ×1 at 0.5000 0.5000 0.5000
Cr ×1 at 0.5000 0.0000 0.0000
Cu ×1 at 0.0000 0.0000 0.0000
S ×2 at 0.7411 0.0000 0.6710
S ×2 at 0.7405 0.5000 0.1700
Volume 117.0 Å³ per formula unit, formation energy -1.013 eV/atom

---

CuCrTiS4
Space group P1 (No. 1), 28 atoms in the conventional cell
Cell: a = 6.006 Å, b = 7.053 Å, c = 11.644 Å, α = 97.73 °, β = 94.31 °, γ = 90.94 °
Ti ×1 at 0.2298 0.7849 0.7347
Ti ×1 at 0.7751 0.1884 0.2721
Ti ×1 at 0.7691 0.1424 0.9987
Ti ×1 at 0.2873 0.4660 0.2617
Cr ×1 at 0.2305 0.8850 0.0000
Cr ×1 at 0.7220 0.5637 0.7607
Cr ×1 at 0.2954 0.9385 0.2568
Cr ×1 at 0.7053 0.0562 0.7464
Cu ×1 at 0.1830 0.2494 0.5646
Cu ×1 at 0.8181 0.7349 0.4426
Cu ×1 at 0.2096 0.3563 0.7847
Cu ×1 at 0.7569 0.6418 0.1142
S ×1 at 0.0580 0.6202 0.8843
S ×1 at 0.9480 0.3835 0.1278
S ×1 at 0.0616 0.0934 0.8743
S ×1 at 0.9429 0.9192 0.1296
S ×1 at 0.1608 0.7188 0.3733
S ×1 at 0.8529 0.2913 0.6496
S ×1 at 0.1415 0.2141 0.3678
S ×1 at 0.8618 0.7812 0.6408
S ×1 at 0.3734 0.0074 0.6292
S ×1 at 0.6302 0.9755 0.3751
S ×1 at 0.3826 0.5272 0.6363
S ×1 at 0.6314 0.4602 0.3680
S ×1 at 0.4372 0.1548 0.1274
S ×1 at 0.5609 0.8455 0.8819
S ×1 at 0.3962 0.6722 0.1238
S ×1 at 0.5783 0.3280 0.8736
Volume 121.8 Å³ per formula unit, formation energy -0.947 eV/atom

---

CuCrTiS4
Space group Imma (No. 74), 28 atoms in the conventional cell
Cell: a = 6.962 Å, b = 7.073 Å, c = 9.863 Å
Ti ×4 at 0.7500 0.2500 0.2500
Cr ×4 at 0.5000 0.5000 0.5000
Cu ×4 at 0.0000 0.7500 0.3758
S ×8 at 0.0000 0.4889 0.2439
S ×8 at 0.7332 0.7500 0.5055
Volume 121.4 Å³ per formula unit, formation energy -1.079 eV/atom

---

CuCrTiS4
Space group P1 (No. 1), 28 atoms in the conventional cell
Cell: a = 3.462 Å, b = 11.082 Å, c = 12.692 Å, α = 95.38 °, β = 90.76 °, γ = 91.33 °
Ti ×1 at 0.9890 0.1838 0.0998
Ti ×1 at 0.4884 0.8053 0.6124
Ti ×1 at 0.5070 0.3385 0.4041
Ti ×1 at 0.0275 0.6584 0.9104
Cr ×1 at 0.4831 0.2845 0.8923
Cr ×1 at 0.0206 0.6995 0.3856
Cr ×1 at 0.9877 0.1783 0.5811
Cr ×1 at 0.5236 0.8344 0.0982
Cu ×1 at 0.4851 0.4711 0.7552
Cu ×1 at 0.3610 0.9814 0.3168
Cu ×1 at 0.5072 0.5120 0.1719
Cu ×1 at 0.5473 0.0539 0.7680
S ×1 at 0.9885 0.2845 0.2808
S ×1 at 0.4934 0.2484 0.7001
S ×1 at 0.5139 0.6798 0.7778
S ×1 at 0.0308 0.8107 0.2251
S ×1 at 0.4959 0.3307 0.0763
S ×1 at 0.9703 0.1350 0.9121
S ×1 at 0.9996 0.6616 0.5663
S ×1 at 0.5343 0.8412 0.4364
S ×1 at 0.0053 0.3831 0.5333
S ×1 at 0.4716 0.1322 0.4535
S ×1 at 0.5220 0.6291 0.0393
S ×1 at 0.0226 0.8614 0.9709
S ×1 at 0.9939 0.4313 0.8793
S ×1 at 0.4877 0.0511 0.1513
S ×1 at 0.5070 0.5528 0.3445
S ×1 at 0.0355 0.9660 0.6571
Volume 121.2 Å³ per formula unit, formation energy -0.938 eV/atom

---

CuCrTiS4
Space group Cm (No. 8), 14 atoms in the conventional cell
Cell: a = 12.886 Å, b = 3.431 Å, c = 5.896 Å, β = 116.80 °
Ti ×2 at 0.7540 0.0000 0.7760
Cr ×2 at 0.7456 0.5000 0.2325
Cu ×2 at 0.5007 0.0000 0.5039
S ×2 at 0.6240 0.0000 0.9577
S ×2 at 0.8777 0.5000 0.0427
S ×2 at 0.6344 0.5000 0.4654
S ×2 at 0.8637 0.0000 0.5218
Volume 116.3 Å³ per formula unit, formation energy -1.019 eV/atom